Relaxed crystal structure (calculated, machine-learned potential, ±3 kJ/mol per atom)

CaMg6YO8
Space group P4/mmm (No. 123), 16 atoms in the conventional cell
Cell: a = 4.450 Å, c = 8.760 Å
Ca ×1 at 0.0000 0.0000 0.0000
Y ×1 at 0.5000 0.5000 0.0000
Mg ×1 at 0.0000 0.0000 0.5000
Mg ×1 at 0.5000 0.5000 0.5000
Mg ×4 at 0.0000 0.5000 0.2680
O ×2 at 0.0000 0.0000 0.2676
O ×2 at 0.5000 0.5000 0.2635
O ×2 at 0.0000 0.5000 0.0000
O ×2 at 0.0000 0.5000 0.5000
Volume 173.5 Å³ per formula unit, formation energy -4554 kJ/mol